# Crystal structures (calculated, from a machine-learned potential, ±0.05 eV/atom)

### Er2Re3Si5
Space group P4/mnc (No. 128), 40 atoms in the conventional cell
Cell: a = 10.896 Å, c = 5.442 Å
Er ×8; neighbours 9 Si at 2.80–3.20 Å, 7 Re at 3.09–3.63 Å, 4 Er at 3.85–3.94 Å
Re ×8; neighbours 6 Si at 2.44–2.53 Å, 2 Re at 2.94 Å, 5 Er at 3.09–3.63 Å
Re ×4; neighbours 6 Si at 2.47–2.66 Å, 2 Re at 2.72 Å, 4 Er at 3.28 Å
Si ×8; neighbours 3 Re at 2.46–2.66 Å, 2 Si at 2.59 Å, 4 Er at 3.12–3.20 Å
Si ×4; neighbours 4 Re at 2.53 Å, 1 Si at 2.55 Å, 4 Er at 3.01 Å
Si ×8; neighbours 4 Re at 2.44–2.47 Å, 2 Si at 2.59 Å, 3 Er at 2.80–2.89 Å
Volume 161.5 Å³ per formula unit, formation energy -0.581 eV/atom

---

### H2O
Space group P2_12_12_1 (No. 19), 36 atoms in the conventional cell
Cell: a = 4.020 Å, b = 8.043 Å, c = 8.281 Å
H ×4; neighbours 1 O at 0.98 Å
H ×4; neighbours 1 O at 0.98 Å
H ×4; neighbours 1 O at 0.98 Å
H ×4; neighbours 1 O at 0.98 Å
H ×4; neighbours 1 O at 0.98 Å
H ×4; neighbours 1 O at 0.98 Å
O ×4; neighbours 2 H at 0.98 Å
O ×4; neighbours 2 H at 0.98 Å
O ×4; neighbours 2 H at 0.98 Å
Volume 22.3 Å³ per formula unit, formation energy -1.110 eV/atom

---

### TiNF
Space group Pmmn (No. 59), 6 atoms in the conventional cell
Cell: a = 3.038 Å, b = 3.935 Å, c = 5.735 Å
Ti ×2; neighbours 4 N at 1.99 Å, 2 F at 2.01 Å
N ×2; neighbours 4 Ti at 1.99 Å
F ×2; neighbours 2 Ti at 2.01 Å
Volume 34.3 Å³ per formula unit, formation energy -2.263 eV/atom

---

### PmSmRh2
Space group Fm-3m (No. 225), 16 atoms in the conventional cell
Cell: a = 6.901 Å
Pm ×4; neighbours 8 Rh at 2.99 Å, 6 Sm at 3.45 Å, 12 Pm at 4.88 Å
Sm ×4; neighbours 8 Rh at 2.99 Å, 6 Pm at 3.45 Å, 12 Sm at 4.88 Å
Rh ×8; neighbours 4 Sm at 2.99 Å, 4 Pm at 2.99 Å, 6 Rh at 3.45 Å
Volume 82.2 Å³ per formula unit, formation energy -0.725 eV/atom

---

### ZnMoO6
Space group P2_1/c (No. 14), 32 atoms in the conventional cell
Cell: a = 6.007 Å, b = 10.460 Å, c = 8.337 Å, β = 92.00 °
Zn ×4; neighbours 4 O at 1.92–2.01 Å
Mo ×4; neighbours 4 O at 1.70–1.85 Å
O ×4; neighbours 1 Mo at 1.76 Å, 1 Zn at 1.92 Å
O ×4; neighbours 1 Mo at 1.77 Å, 1 Zn at 1.97 Å
O ×4; neighbours 1 Mo at 1.70 Å
O ×4; neighbours 1 Mo at 1.85 Å, 2 Zn at 1.99–2.01 Å
O ×4; neighbours 1 O at 1.21 Å
O ×4; neighbours 1 O at 1.21 Å
Volume 130.9 Å³ per formula unit, formation energy -1.360 eV/atom

---

### Sm4Si3S12
Space group R3c (No. 161), 114 atoms in the conventional cell
Cell: a = 18.874 Å, c = 7.806 Å
Sm ×6; neighbours 9 S at 2.82–3.30 Å
Sm ×18; neighbours 9 S at 2.80–3.66 Å
Si ×18; neighbours 4 S at 2.11–2.15 Å
S ×18; neighbours 1 Si at 2.11 Å, 3 Sm at 2.82–3.48 Å
S ×18; neighbours 1 Si at 2.15 Å, 3 Sm at 2.82 Å
S ×18; neighbours 1 Si at 2.11 Å, 3 Sm at 2.92–3.30 Å
S ×18; neighbours 1 Si at 2.11 Å, 3 Sm at 2.80–3.66 Å
Volume 401.4 Å³ per formula unit, formation energy -1.658 eV/atom

# Crystal structures (±5 kJ/mol per atom)

### TaPd2
Space group Immm (No. 71), 6 atoms in the conventional cell
Cell: a = 2.861 Å, b = 3.821 Å, c = 8.358 Å
Ta ×2 at 0.5000 0.0000 0.5000; neighbours 10 Pd at 2.76–2.80 Å, 4 Ta at 2.86–3.82 Å
Pd ×4 at 0.0000 0.5000 0.3344; neighbours 5 Ta at 2.76–2.80 Å, 7 Pd at 2.77–2.86 Å
Volume 45.7 Å³ per formula unit, formation energy -147 kJ/mol

---

### Cs19W12N30
Space group R-3 (No. 148), 183 atoms in the conventional cell
Cell: a = 13.101 Å, c = 28.418 Å
Cs ×18 at 0.1135 0.6150 0.0586; neighbours 9 N at 3.01–3.75 Å
Cs ×18 at 0.7180 0.5419 0.2275; neighbours 9 N at 3.07–3.86 Å
Cs ×18 at 0.1649 0.6703 0.9176; neighbours 7 N at 3.21–3.59 Å
Cs ×3 at 0.3333 0.6667 0.1667; neighbours 6 N at 3.13 Å
W ×18 at 0.1016 0.3527 0.1503; neighbours 4 N at 1.77–1.91 Å
W ×18 at 0.9765 0.5619 0.3153; neighbours 4 N at 1.78–1.91 Å
N ×18 at 0.5885 0.0074 0.2488; neighbours 2 W at 1.90 Å, 5 Cs at 3.21–3.65 Å
N ×18 at 0.2608 0.3998 0.1657; neighbours 2 W at 1.91 Å, 5 Cs at 3.13–3.59 Å
N ×18 at 0.9369 0.4061 0.3316; neighbours 2 W at 1.89 Å, 4 Cs at 3.20–3.50 Å
N ×18 at 0.1193 0.4446 0.9893; neighbours 1 W at 1.78 Å, 6 Cs at 3.01–3.86 Å
N ×18 at 0.8884 0.5482 0.1519; neighbours 1 W at 1.77 Å, 6 Cs at 3.07–3.81 Å
Volume 1408.1 Å³ per formula unit, formation energy -2805 kJ/mol

---

### LiGa5O8
Space group P4_332 (No. 212), 56 atoms in the conventional cell
Cell: a = 8.172 Å
Li ×4 at 0.6250 0.6250 0.6250; neighbours 6 O at 2.06 Å
Ga ×12 at 0.1250 0.3654 0.8846; neighbours 6 O at 1.92–2.03 Å
Ga ×8 at 0.2536 0.2536 0.2536; neighbours 4 O at 1.85–1.89 Å
O ×24 at 0.8730 0.8846 0.3810; neighbours 3 Ga at 1.85–1.97 Å, 1 Li at 2.06 Å
O ×8 at 0.1131 0.6131 0.8869; neighbours 4 Ga at 1.89–2.03 Å
Volume 136.4 Å³ per formula unit, formation energy -3148 kJ/mol
Same arrangement of atoms: LiFe5O8, LiAl5O8, NaV5O8, LiCo5O8

---

### C2HO5Sb
Space group P2_12_12_1 (No. 19), 36 atoms in the conventional cell
Cell: a = 5.770 Å, b = 6.260 Å, c = 11.238 Å
Sb ×4 at 0.5687 0.5085 0.4965; neighbours 6 O at 1.97–2.44 Å
H ×4 at 0.1038 0.6048 0.4602; neighbours 1 O at 0.98 Å
C ×4 at 0.6427 0.5592 0.2264; neighbours 2 O at 1.25 Å, 1 C at 1.53 Å
C ×4 at 0.8640 0.4541 0.2739; neighbours 2 O at 1.23–1.28 Å, 1 C at 1.53 Å
O ×4 at 0.4909 0.6075 0.3006; neighbours 1 C at 1.25 Å, 1 Sb at 2.33 Å
O ×4 at 0.0137 0.3965 0.2024; neighbours 1 C at 1.23 Å, 1 Sb at 2.44 Å
O ×4 at 0.2118 0.7057 0.4961; neighbours 1 H at 0.98 Å, 2 Sb at 1.97–2.40 Å
O ×4 at 0.6319 0.5918 0.1162; neighbours 1 C at 1.26 Å, 1 Sb at 2.28 Å
O ×4 at 0.8787 0.4356 0.3868; neighbours 1 C at 1.28 Å, 1 Sb at 2.22 Å
Volume 101.5 Å³ per formula unit, formation energy -1090 kJ/mol